## Crystal structures (calculated, machine-learned potential, ±5 kJ/mol per atom)

### Mg6GaBi
Space group Amm2 (No. 38), 16 atoms in the conventional cell
Cell: a = 5.118 Å, b = 6.506 Å, c = 10.885 Å
Mg ×4 at 0.0000 0.7489 0.0854; neighbours 2 Ga at 3.13–3.21 Å, 8 Mg at 3.15–3.27 Å, 2 Bi at 3.17 Å
Mg ×4 at 0.5000 0.7635 0.9166; neighbours 8 Mg at 3.08–3.43 Å, 2 Ga at 3.13 Å, 2 Bi at 3.21 Å
Mg ×2 at 0.5000 0.5000 0.1673; neighbours 2 Ga at 3.12 Å, 10 Mg at 3.12–3.25 Å
Mg ×2 at 0.5000 0.5000 0.6629; neighbours 10 Mg at 3.09–3.25 Å, 2 Bi at 3.17 Å
Ga ×2 at 0.0000 0.5000 0.3311; neighbours 10 Mg at 3.12–3.21 Å, 2 Bi at 3.25 Å
Bi ×2 at 0.0000 0.5000 0.8348; neighbours 10 Mg at 3.17–3.21 Å, 2 Ga at 3.25 Å
Volume 181.2 Å³ per formula unit, formation energy -38 kJ/mol

### BaMnNb4O12
Space group Cm (No. 8), 36 atoms in the conventional cell
Cell: a = 7.956 Å, b = 7.725 Å, c = 8.004 Å, β = 91.74 °
Ba ×2 at 0.0042 0.5000 0.5126; neighbours 12 O at 2.60–3.58 Å
Mn ×2 at 0.4496 0.5000 0.0596; neighbours 6 O at 2.12–2.67 Å
Nb ×4 at 0.2254 0.2475 0.2557; neighbours 6 O at 1.85–2.17 Å
Nb ×4 at 0.7515 0.7514 0.7702; neighbours 6 O at 1.84–2.29 Å
O ×4 at 0.9957 0.2868 0.2420; neighbours 2 Nb at 1.85–2.17 Å, 1 Mn at 2.67 Å, 1 Ba at 2.72 Å
O ×4 at 0.0210 0.7563 0.7500; neighbours 2 Nb at 1.84–2.16 Å, 1 Ba at 2.74 Å
O ×2 at 0.6884 0.5000 0.1845; neighbours 2 Nb at 2.01 Å, 1 Mn at 2.12 Å, 1 Ba at 3.58 Å
O ×2 at 0.2783 0.5000 0.2623; neighbours 2 Nb at 2.00 Å, 1 Mn at 2.15 Å, 1 Ba at 3.01 Å
O ×2 at 0.2671 0.5000 0.7145; neighbours 2 Nb at 1.98 Å, 1 Ba at 2.60 Å
O ×2 at 0.7838 0.5000 0.7645; neighbours 2 Nb at 1.96 Å, 1 Ba at 2.71 Å
O ×4 at 0.2801 0.2942 0.9983; neighbours 2 Nb at 1.86–2.15 Å, 1 Mn at 2.13 Å
O ×4 at 0.7494 0.7254 0.4848; neighbours 2 Nb at 1.85–2.29 Å, 2 Ba at 2.68–2.90 Å
Volume 245.9 Å³ per formula unit, formation energy -4858 kJ/mol

### Li3TiS3
Space group C2 (No. 5), 28 atoms in the conventional cell
Cell: a = 7.605 Å, b = 11.343 Å, c = 5.908 Å, β = 121.06 °
Li ×4 at 0.6716 0.7758 0.9471; neighbours 4 S at 2.41–2.53 Å
Li ×2 at 0.0000 0.5456 0.0000; neighbours 4 S at 2.37–2.52 Å
Li ×4 at 0.1791 0.7266 0.4524; neighbours 4 S at 2.38–2.53 Å
Li ×2 at 0.5000 0.9497 0.5000; neighbours 4 S at 2.40–2.52 Å
Ti ×4 at 0.5000 0.5000 0.2337; neighbours 6 S at 2.46–2.55 Å, 1 Ti at 2.76 Å
S ×4 at 0.2666 0.9108 0.6770; neighbours 4 Li at 2.37–2.53 Å, 2 Ti at 2.55 Å
S ×2 at 0.0000 0.8208 0.0000; neighbours 4 Li at 2.41–2.53 Å, 2 Ti at 2.46 Å
S ×4 at 0.2299 0.5903 0.8207; neighbours 4 Li at 2.40–2.53 Å, 2 Ti at 2.46 Å
S ×2 at 0.5000 0.6766 0.5000; neighbours 4 Li at 2.38–2.53 Å, 2 Ti at 2.55 Å
Volume 109.1 Å³ per formula unit, formation energy -1017 kJ/mol

### BaPrMn2O5
Space group P4/mmm (No. 123), 9 atoms in the conventional cell
Cell: a = 3.961 Å, c = 7.685 Å
Ba ×1 at 0.5000 0.5000 0.5000; neighbours 12 O at 2.80–3.08 Å
Pr ×1 at 0.5000 0.5000 0.0000; neighbours 8 O at 2.48 Å
Mn ×2 at 0.0000 0.0000 0.7611; neighbours 5 O at 2.01 Å
O ×4 at 0.0000 0.5000 0.1933; neighbours 2 Mn at 2.01 Å, 2 Pr at 2.48 Å, 2 Ba at 3.08 Å
O ×1 at 0.0000 0.0000 0.5000; neighbours 2 Mn at 2.01 Å, 4 Ba at 2.80 Å
Volume 120.6 Å³ per formula unit, formation energy -2441 kJ/mol

### CsK2NbF6
Space group P-1 (No. 2), 10 atoms in the conventional cell
Cell: a = 6.184 Å, b = 6.313 Å, c = 7.408 Å, α = 65.35 °, β = 65.72 °, γ = 60.71 °
Cs ×1 at 0.5000 0.5000 0.5000; neighbours 6 F at 2.93–2.97 Å
K ×2 at 0.3002 0.3040 0.0980; neighbours 6 F at 2.59–2.72 Å
Nb ×1 at 0.0000 0.0000 0.0000; neighbours 6 F at 2.06–2.14 Å
F ×2 at 0.6969 0.2610 0.1702; neighbours 1 Nb at 2.14 Å, 2 K at 2.59–2.64 Å, 1 Cs at 2.93 Å
F ×2 at 0.7473 0.1154 0.8321; neighbours 1 Nb at 2.06 Å, 2 K at 2.62–2.68 Å, 1 Cs at 2.96 Å
F ×2 at 0.1139 0.2993 0.8253; neighbours 1 Nb at 2.06 Å, 2 K at 2.62–2.72 Å, 1 Cs at 2.97 Å
Volume 221.3 Å³ per formula unit, formation energy -2851 kJ/mol

### Li3Mn3TiO8
Space group P-1 (No. 2), 45 atoms in the conventional cell
Cell: a = 5.805 Å, b = 5.984 Å, c = 14.372 Å, α = 94.43 °, β = 90.93 °, γ = 118.31 °
Li ×2 at 0.3457 0.1729 0.3375; neighbours 6 O at 2.06–2.22 Å
Li ×2 at 0.1692 0.8339 0.1701; neighbours 6 O at 2.07–2.20 Å
Li ×1 at 0.0000 0.5000 0.0000; neighbours 6 O at 2.13–2.17 Å
Li ×2 at 0.1646 0.3483 0.6728; neighbours 6 O at 2.05–2.25 Å
Li ×1 at 0.0000 0.0000 0.5000; neighbours 6 O at 2.07–2.38 Å
Li ×1 at 0.5000 0.0000 0.0000; neighbours 6 O at 2.13–2.20 Å
Ti ×2 at 0.6563 0.3441 0.6626; neighbours 6 O at 1.87–2.06 Å, 2 Mn at 2.82–2.85 Å
Ti ×1 at 0.0000 0.0000 0.0000; neighbours 6 O at 1.92–2.02 Å, 2 Mn at 2.83 Å
Mn ×2 at 0.8310 0.6669 0.8331; neighbours 6 O at 1.92–2.25 Å, 2 Ti at 2.83 Å
Mn ×1 at 0.5000 0.0000 0.5000; neighbours 6 O at 1.92–2.28 Å, 2 Ti at 2.82 Å
Mn ×2 at 0.8331 0.1688 0.3299; neighbours 6 O at 1.88–2.25 Å, 1 Mn at 2.80 Å
Mn ×2 at 0.6671 0.8356 0.1660; neighbours 6 O at 1.91–2.33 Å, 1 Mn at 2.80 Å
Mn ×1 at 0.5000 0.5000 0.0000; neighbours 6 O at 1.92–2.28 Å
Mn ×1 at 0.0000 0.5000 0.5000; neighbours 6 O at 1.92–2.25 Å
O ×2 at 0.1363 0.8261 0.9191; neighbours 1 Ti at 1.92 Å, 2 Mn at 1.93–2.27 Å, 2 Li at 2.13–2.17 Å
O ×2 at 0.7014 0.3350 0.4124; neighbours 3 Mn at 1.88–2.28 Å, 2 Li at 2.06–2.16 Å
O ×2 at 0.9591 0.4876 0.7505; neighbours 2 Mn at 1.92–2.25 Å, 1 Ti at 1.94 Å, 2 Li at 2.05–2.14 Å
O ×2 at 0.5038 0.9608 0.2575; neighbours 2 Mn at 1.94 Å, 1 Ti at 2.06 Å, 2 Li at 2.07–2.16 Å
O ×2 at 0.8073 0.1611 0.5834; neighbours 2 Mn at 1.92–2.25 Å, 1 Ti at 2.00 Å, 3 Li at 2.12–2.19 Å
O ×2 at 0.3607 0.6686 0.0822; neighbours 3 Mn at 1.92–2.25 Å, 3 Li at 2.13–2.20 Å
O ×2 at 0.1539 0.3549 0.4095; neighbours 2 Mn at 1.94–1.96 Å, 1 Ti at 1.99 Å, 2 Li at 2.12–2.38 Å
O ×2 at 0.6549 0.8448 0.4175; neighbours 1 Ti at 1.91 Å, 2 Mn at 1.93–2.22 Å, 2 Li at 2.07–2.25 Å
O ×2 at 0.6960 0.8413 0.9149; neighbours 1 Ti at 1.92 Å, 2 Mn at 1.92–2.28 Å, 2 Li at 2.14–2.20 Å
O ×2 at 0.1744 0.3014 0.9244; neighbours 2 Mn at 1.94 Å, 1 Ti at 2.02 Å, 2 Li at 2.14–2.17 Å
O ×2 at 0.9735 0.9952 0.2493; neighbours 3 Mn at 1.91–2.24 Å, 3 Li at 2.10–2.22 Å
O ×2 at 0.4743 0.4902 0.2556; neighbours 1 Ti at 1.87 Å, 2 Mn at 1.95–2.33 Å, 2 Li at 2.06–2.14 Å
Volume 145.8 Å³ per formula unit, formation energy -3435 kJ/mol

---

## Crystal structures (±1.5 kcal/mol per atom)

### CaMgO3
Space group Amm2 (No. 38), 10 atoms in the conventional cell
Cell: a = 4.373 Å, b = 4.097 Å, c = 6.999 Å
Ca ×2 at 0.5000 0.0000 0.8532; neighbours 7 O at 2.30–2.37 Å
Mg ×2 at 0.0000 0.0000 0.5248; neighbours 6 O at 2.05–2.19 Å
O ×2 at 0.5000 0.0000 0.5242; neighbours 2 Mg at 2.19 Å, 3 Ca at 2.30–2.37 Å
O ×4 at 0.0000 0.8159 0.7986; neighbours 1 O at 1.51 Å, 2 Mg at 2.05 Å, 2 Ca at 2.34 Å
Volume 62.7 Å³ per formula unit, formation energy -275 kcal/mol

### Nd2UTe4
Space group I-42d (No. 122), 28 atoms in the conventional cell
Cell: a = 9.382 Å, c = 9.353 Å
Nd ×8 at 0.2500 0.3749 0.8750; neighbours 8 Te at 3.17–3.33 Å, 4 U at 4.38 Å, 4 Nd at 4.38 Å
U ×4 at 0.5000 0.5000 0.5000; neighbours 8 Te at 3.17–3.31 Å, 8 Nd at 4.38 Å
Te ×16 at 0.1744 0.0750 0.7015; neighbours 4 Nd at 3.17–3.33 Å, 2 U at 3.17–3.31 Å
Volume 205.8 Å³ per formula unit, formation energy -244 kcal/mol

### CoHoC6N6O4
Space group P-1 (No. 2), 36 atoms in the conventional cell
Cell: a = 7.282 Å, b = 7.317 Å, c = 13.076 Å, α = 89.80 °, β = 89.96 °, γ = 62.29 °
Ho ×2 at 0.3402 0.3428 0.7496; neighbours 6 N at 2.34 Å, 1 O at 2.87 Å
Co ×1 at 0.0000 0.0000 0.0000; neighbours 6 C at 1.88 Å
Co ×1 at 0.0000 0.0000 0.5000; neighbours 6 C at 1.88 Å
C ×2 at 0.1126 0.1305 0.9157; neighbours 1 N at 1.16 Å, 1 Co at 1.88 Å
C ×2 at 0.8700 0.8874 0.4158; neighbours 1 N at 1.16 Å, 1 Co at 1.88 Å
C ×2 at 0.1211 0.7660 0.9161; neighbours 1 N at 1.16 Å, 1 Co at 1.88 Å
C ×2 at 0.8937 0.2374 0.4175; neighbours 1 N at 1.16 Å, 1 Co at 1.88 Å
C ×2 at 0.7632 0.1214 0.5830; neighbours 1 N at 1.16 Å, 1 Co at 1.88 Å
C ×2 at 0.2377 0.8905 0.0829; neighbours 1 N at 1.16 Å, 1 Co at 1.88 Å
N ×2 at 0.1969 0.6229 0.8631; neighbours 1 C at 1.16 Å, 1 Ho at 2.35 Å
N ×2 at 0.8253 0.3829 0.3655; neighbours 1 C at 1.16 Å, 1 Ho at 2.34 Å
N ×2 at 0.6185 0.1976 0.6354; neighbours 1 C at 1.16 Å, 1 Ho at 2.34 Å
N ×2 at 0.3822 0.8196 0.1358; neighbours 1 C at 1.16 Å, 1 Ho at 2.35 Å
N ×2 at 0.1806 0.2096 0.8614; neighbours 1 C at 1.16 Å, 1 Ho at 2.34 Å
N ×2 at 0.7914 0.8177 0.3624; neighbours 1 C at 1.16 Å, 1 Ho at 2.35 Å
O ×2 at 0.7506 0.5277 0.7131; neighbours 2 O at 1.47 Å
O ×2 at 0.4735 0.7758 0.7366; neighbours 2 O at 1.47 Å
O ×2 at 0.5733 0.5653 0.7792; neighbours 2 O at 1.47 Å, 1 Ho at 2.87 Å
O ×2 at 0.3996 0.3137 0.3552; neighbours 2 O at 1.47 Å
Volume 308.4 Å³ per formula unit, formation energy 53 kcal/mol

### U3TaSb5
Space group P6_3/mcm (No. 193), 18 atoms in the conventional cell
Cell: a = 9.147 Å, c = 6.058 Å
U ×6 at 0.0000 0.3825 0.2500; neighbours 9 Sb at 3.10–3.23 Å, 6 U at 3.71–4.63 Å, 2 Ta at 3.81 Å
Ta ×2 at 0.0000 0.0000 0.0000; neighbours 6 Sb at 2.86 Å, 2 Ta at 3.03 Å, 6 U at 3.81 Å
Sb ×6 at 0.0000 0.7346 0.2500; neighbours 2 Ta at 2.86 Å, 5 U at 3.10–3.22 Å
Sb ×4 at 0.6667 0.3333 0.0000; neighbours 2 Sb at 3.03 Å, 6 U at 3.23 Å
Volume 219.5 Å³ per formula unit, formation energy -125 kcal/mol

### Y2Rh3Si5
Space group C2/c (No. 15), 40 atoms in the conventional cell
Cell: a = 11.012 Å, b = 11.713 Å, c = 5.639 Å, β = 118.22 °
Y ×8 at 0.7672 0.6344 0.7609; neighbours 10 Si at 2.96–3.29 Å, 7 Rh at 3.05–3.46 Å, 4 Y at 3.88–4.23 Å
Si ×4 at 0.0000 0.7763 0.7500; neighbours 3 Rh at 2.46–2.64 Å, 2 Si at 2.51 Å, 4 Y at 3.08–3.17 Å
Si ×4 at 0.0000 0.5121 0.7500; neighbours 4 Rh at 2.36–2.40 Å, 4 Y at 2.96–3.23 Å
Si ×4 at 0.0000 0.2099 0.7500; neighbours 3 Rh at 2.34–2.44 Å, 2 Si at 2.50 Å, 4 Y at 3.05–3.29 Å
Si ×8 at 0.3369 0.6035 0.3370; neighbours 3 Rh at 2.34–2.47 Å, 2 Si at 2.50 Å, 4 Y at 2.96–3.14 Å
Rh ×8 at 0.0995 0.6400 0.1265; neighbours 5 Si at 2.34–2.46 Å, 5 Y at 3.05–3.46 Å, 1 Rh at 3.10 Å
Rh ×4 at 0.0000 0.9981 0.2500; neighbours 6 Si at 2.41–2.64 Å, 2 Rh at 2.82 Å, 4 Y at 3.30–3.39 Å
Volume 160.2 Å³ per formula unit, formation energy -229 kcal/mol

### Sc2CoZn
Space group P4/mmm (No. 123), 4 atoms in the conventional cell
Cell: a = 4.577 Å, c = 3.238 Å
Sc ×2 at 0.5000 0.0000 0.5000; neighbours 4 Co at 2.80 Å, 4 Zn at 2.80 Å, 6 Sc at 3.24 Å
Zn ×1 at 0.0000 0.0000 0.0000; neighbours 8 Sc at 2.80 Å, 4 Co at 3.24 Å
Co ×1 at 0.5000 0.5000 0.0000; neighbours 8 Sc at 2.80 Å, 4 Zn at 3.24 Å, 2 Co at 3.24 Å
Volume 67.8 Å³ per formula unit, formation energy -31 kcal/mol

### Li5Co3O8
Space group R-3m (No. 166), 48 atoms in the conventional cell
Cell: a = 2.786 Å, c = 57.814 Å
Li ×6 at 0.3333 0.6667 0.5436; neighbours 6 O at 2.00–2.17 Å
Li ×6 at 0.0000 0.0000 0.3740; neighbours 6 O at 2.05–2.08 Å
Li ×3 at 0.0000 0.0000 0.5000; neighbours 6 O at 2.09 Å
Co ×6 at 0.0000 0.0000 0.2527; neighbours 6 O at 1.89–1.91 Å
Co ×3 at 0.6667 0.3333 0.3333; neighbours 6 O at 1.91 Å
O ×6 at 0.0000 0.0000 0.5687; neighbours 3 Co at 1.89 Å, 3 Li at 2.17 Å
O ×6 at 0.3333 0.6667 0.4770; neighbours 6 Li at 2.00–2.09 Å
O ×6 at 0.6667 0.3333 0.3960; neighbours 3 Co at 1.91 Å, 3 Li at 2.05 Å
O ×6 at 0.0000 0.0000 0.3156; neighbours 3 Co at 1.91 Å, 3 Li at 2.08 Å
Volume 129.5 Å³ per formula unit, formation energy -593 kcal/mol

### LiB
Space group P6_3/mmc (No. 194), 4 atoms in the conventional cell
Cell: a = 4.006 Å, c = 3.101 Å
Li ×2 at 0.3333 0.6667 0.2500; neighbours 3 B at 2.31 Å, 8 Li at 2.78–3.10 Å
B ×2 at 0.0000 0.0000 0.2500; neighbours 2 B at 1.55 Å, 3 Li at 2.31 Å
Volume 21.5 Å³ per formula unit, formation energy -8 kcal/mol